Relaxed crystal structures (computed, from a machine-learned potential, ±5 kJ/mol per atom)

### Sr2InBiO6
Space group Fm-3m (No. 225), 40 atoms in the conventional cell
Cell: a = 8.266 Å
Sr ×8 at 0.2500 0.7500 0.2500; neighbours 12 O at 2.92 Å
In ×4 at 0.0000 0.0000 0.0000; neighbours 6 O at 2.09 Å
Bi ×4 at 0.5000 0.0000 0.0000; neighbours 6 O at 2.04 Å
O ×24 at 0.7468 0.0000 0.0000; neighbours 1 Bi at 2.04 Å, 1 In at 2.09 Å, 4 Sr at 2.92 Å
Volume 141.2 Å³ per formula unit, formation energy -2048 kJ/mol

### Zn3H90Si14C30O4
Space group P-1 (No. 2), 282 atoms in the conventional cell
Cell: a = 13.832 Å, b = 13.922 Å, c = 18.306 Å, α = 81.70 °, β = 68.43 °, γ = 65.22 °
Zn: neighbours 0 to 1 C at 1.94 Å, 2 to 4 O at 1.94–1.97 Å
Si: neighbours 0 to 3 C at 1.88–1.90 Å, 1 to 3 Si at 2.35–2.38 Å, 0 to 1 O at 1.67 Å
H: neighbours 1 C at 1.09 Å
C: neighbours 3 H at 1.09 Å, 0 to 1 Zn at 1.94 Å, 0 to 1 Si at 1.88–1.90 Å
O: neighbours 1 Si at 1.67 Å, 2 Zn at 1.94–1.97 Å
Volume 1488.1 Å³ per formula unit, formation energy -3760 kJ/mol

### Mg14MoGa
Space group P-6m2 (No. 187), 16 atoms in the conventional cell
Cell: a = 6.224 Å, c = 9.958 Å
Mg ×3 at 0.0011 0.5005 0.0000; neighbours 10 Mg at 3.06–3.12 Å, 2 Mo at 3.11 Å
Mg ×3 at 0.0003 0.5001 0.5000; neighbours 10 Mg at 3.07–3.13 Å, 2 Ga at 3.11 Å
Mg ×6 at 0.1591 0.8409 0.2457; neighbours 10 Mg at 2.97–3.25 Å, 1 Mo at 2.99 Å, 1 Ga at 3.06 Å
Mg ×2 at 0.6667 0.3333 0.2503; neighbours 12 Mg at 3.07–3.11 Å
Ga ×1 at 0.0000 0.0000 0.5000; neighbours 12 Mg at 3.06–3.11 Å
Mo ×1 at 0.0000 0.0000 0.0000; neighbours 12 Mg at 2.99–3.11 Å
Volume 334.1 Å³ per formula unit, formation energy 129 kJ/mol

### Ba2MgV2S6
Space group P1 (No. 1), 11 atoms in the conventional cell
Cell: a = 6.572 Å, b = 6.876 Å, c = 7.240 Å, α = 73.70 °, β = 63.04 °, γ = 61.84 °
Ba ×1 at 0.4139 0.3251 0.3515; neighbours 8 S at 3.06–3.77 Å
Ba ×1 at 0.5959 0.6224 0.6464; neighbours 8 S at 3.11–3.84 Å
Mg ×1 at 0.7929 0.9610 0.8977; neighbours 5 S at 2.35–2.84 Å
V ×1 at 0.9989 0.4788 0.9978; neighbours 6 S at 2.36–2.66 Å, 1 V at 2.87 Å
V ×1 at 0.1960 0.0079 0.0890; neighbours 5 S at 2.30–2.56 Å, 1 V at 2.87 Å
S ×1 at 0.5538 0.7805 0.1996; neighbours 1 Mg at 2.45 Å, 2 V at 2.48–2.66 Å, 3 Ba at 3.21–3.77 Å
S ×1 at 0.9718 0.2591 0.3360; neighbours 2 V at 2.30–2.47 Å, 3 Ba at 3.11–3.43 Å
S ×1 at 0.8610 0.2517 0.9359; neighbours 1 Mg at 2.35 Å, 2 V at 2.36–2.56 Å, 2 Ba at 3.06–3.17 Å
S ×1 at 0.1551 0.6951 0.0775; neighbours 2 V at 2.32–2.46 Å, 1 Mg at 2.84 Å, 2 Ba at 3.07–3.11 Å
S ×1 at 0.4229 0.1843 0.8061; neighbours 2 V at 2.33–2.56 Å, 1 Mg at 2.46 Å, 3 Ba at 3.18–3.84 Å
S ×1 at 0.0378 0.6841 0.6625; neighbours 1 Mg at 2.36 Å, 1 V at 2.41 Å, 3 Ba at 3.10–3.44 Å
Volume 256.2 Å³ per formula unit, formation energy -1686 kJ/mol

### CrGaFeSe4
Space group R3m (No. 160), 21 atoms in the conventional cell
Cell: a = 3.792 Å, c = 37.223 Å
Cr ×3 at 0.6667 0.3333 0.8335; neighbours 6 Se at 2.55–2.57 Å
Ga ×3 at 0.3333 0.6667 0.7341; neighbours 4 Se at 2.36–2.44 Å
Fe ×3 at 0.0000 0.0000 0.9342; neighbours 4 Se at 2.39–2.45 Å
Se ×3 at 0.0000 0.0000 0.7052; neighbours 3 Ga at 2.44 Å
Se ×3 at 0.3333 0.6667 0.9602; neighbours 3 Fe at 2.39 Å
Se ×3 at 0.0000 0.0000 0.8684; neighbours 1 Fe at 2.45 Å, 3 Cr at 2.55 Å
Se ×3 at 0.3333 0.6667 0.7976; neighbours 1 Ga at 2.36 Å, 3 Cr at 2.57 Å
Volume 154.5 Å³ per formula unit, formation energy -391 kJ/mol

### CH3I
Space group R3m (No. 160), 15 atoms in the conventional cell
Cell: a = 6.807 Å, c = 5.722 Å
H ×9 at 0.0882 0.1763 0.6143; neighbours 1 C at 1.09 Å
C ×3 at 0.0000 0.0000 0.5592; neighbours 3 H at 1.09 Å, 1 I at 2.14 Å
I ×3 at 0.0000 0.0000 0.1857; neighbours 1 C at 2.14 Å
Volume 76.5 Å³ per formula unit, formation energy -56 kJ/mol

### Na4Sn2Si3O12
Space group R-3c (No. 167), 126 atoms in the conventional cell
Cell: a = 9.023 Å, c = 21.724 Å
Na ×6 at 0.6667 0.3333 0.3333; neighbours 6 O at 2.42 Å
Na ×18 at 0.6667 0.9647 0.0833; neighbours 8 O at 2.47–2.99 Å
Si ×18 at 0.3723 0.0390 0.0833; neighbours 4 O at 1.62 Å
Sn ×12 at 0.3333 0.6667 0.3123; neighbours 6 O at 2.00–2.06 Å
O ×36 at 0.3081 0.4603 0.9776; neighbours 1 Si at 1.62 Å, 1 Sn at 2.00 Å, 2 Na at 2.55–2.99 Å
O ×36 at 0.4828 0.3126 0.2487; neighbours 1 Si at 1.62 Å, 1 Sn at 2.06 Å, 3 Na at 2.42–2.49 Å
Volume 255.3 Å³ per formula unit, formation energy -5202 kJ/mol

### RbPbCl3
Space group Pm-3m (No. 221), 5 atoms in the conventional cell
Cell: a = 5.580 Å
Rb ×1 at 0.0000 0.0000 0.0000; neighbours 12 Cl at 3.95 Å
Pb ×1 at 0.5000 0.5000 0.5000; neighbours 6 Cl at 2.79 Å
Cl ×3 at 0.0000 0.5000 0.5000; neighbours 2 Pb at 2.79 Å, 4 Rb at 3.95 Å
Volume 173.7 Å³ per formula unit, formation energy -765 kJ/mol

Relaxed crystal structure (±0.05 eV/atom)

### KFe2As2
Space group I4/mmm (No. 139), 10 atoms in the conventional cell
Cell: a = 3.810 Å, c = 13.742 Å
K ×2 at 0.0000 0.0000 0.0000; neighbours 8 As at 3.36 Å, 4 K at 3.81 Å, 8 Fe at 3.93 Å
Fe ×4 at 0.0000 0.5000 0.2500; neighbours 4 As at 2.38 Å, 4 Fe at 2.69 Å, 4 K at 3.93 Å
As ×4 at 0.5000 0.5000 0.1465; neighbours 4 Fe at 2.38 Å, 4 K at 3.36 Å
Volume 99.7 Å³ per formula unit, formation energy -0.301 eV/atom